## Relaxed crystal structures (computed, machine-learned potential, ±0.07 eV per atom)

### HoThTc2
Space group Fm-3m (No. 225), 16 atoms in the conventional cell
Cell: a = 6.902 Å
Ho ×4 at 0.0000 0.0000 0.5000; neighbours 8 Tc at 2.99 Å, 6 Th at 3.45 Å
Th ×4 at 0.5000 0.5000 0.0000; neighbours 8 Tc at 2.99 Å, 6 Ho at 3.45 Å, 12 Th at 4.88 Å
Tc ×8 at 0.7500 0.2500 0.2500; neighbours 4 Ho at 2.99 Å, 4 Th at 2.99 Å, 6 Tc at 3.45 Å
Volume 82.2 Å³ per formula unit, formation energy -0.03 eV per formula unit

### SrCaMnTiO6
Space group Pma2 (No. 28), 20 atoms in the conventional cell
Cell: a = 5.382 Å, b = 5.415 Å, c = 7.569 Å
Sr ×2 at 0.2500 0.7470 0.2537; neighbours 12 O at 2.48–2.94 Å
Ca ×2 at 0.2500 0.7531 0.7426; neighbours 12 O at 2.39–3.03 Å
Ti ×2 at 0.7500 0.7482 0.9939; neighbours 6 O at 1.91–2.00 Å
Mn ×2 at 0.7500 0.7483 0.5021; neighbours 6 O at 1.87–1.94 Å
O ×2 at 0.7500 0.7958 0.2561; neighbours 1 Mn at 1.88 Å, 1 Ti at 2.00 Å, 4 Sr at 2.48–2.94 Å
O ×2 at 0.7500 0.6880 0.7453; neighbours 1 Mn at 1.87 Å, 1 Ti at 1.91 Å, 4 Ca at 2.39–3.03 Å
O ×2 at 0.5000 0.5000 0.0226; neighbours 2 Ti at 1.91 Å, 2 Sr at 2.58 Å, 2 Ca at 2.86 Å
O ×2 at 0.0000 0.0000 0.9670; neighbours 2 Ti at 1.93 Å, 2 Ca at 2.55 Å, 2 Sr at 2.90 Å
O ×2 at 0.5000 0.5000 0.4766; neighbours 2 Mn at 1.91 Å, 2 Sr at 2.54 Å, 2 Ca at 2.78 Å
O ×2 at 0.0000 0.0000 0.5392; neighbours 2 Mn at 1.94 Å, 2 Ca at 2.44 Å, 2 Sr at 2.89 Å
Volume 110.3 Å³ per formula unit, formation energy -29.85 eV per formula unit

### CsRb2TiF6
Space group P-1 (No. 2), 10 atoms in the conventional cell
Cell: a = 6.201 Å, b = 6.371 Å, c = 6.587 Å, α = 63.46 °, β = 62.99 °, γ = 63.55 °
Cs ×1 at 0.5000 0.5000 0.5000; neighbours 6 F at 2.82–2.91 Å
Rb ×2 at 0.2597 0.2251 0.2377; neighbours 7 F at 2.74–3.29 Å
Ti ×1 at 0.0000 0.0000 0.0000; neighbours 6 F at 1.93–2.01 Å
F ×2 at 0.7089 0.1700 0.8710; neighbours 1 Ti at 2.00 Å, 2 Rb at 2.74–2.82 Å, 1 Cs at 2.82 Å
F ×2 at 0.9160 0.6966 0.1446; neighbours 1 Ti at 1.93 Å, 2 Rb at 2.79–2.94 Å, 1 Cs at 2.91 Å
F ×2 at 0.2283 0.9064 0.6997; neighbours 1 Ti at 2.01 Å, 3 Rb at 2.78–3.29 Å, 1 Cs at 2.90 Å
Volume 197.6 Å³ per formula unit, formation energy -32.88 eV per formula unit